Relaxed crystal structures (calculated, machine-learned potential, ±5 kJ/mol per atom)

### Rb2AlOF5
Space group Cmcm (No. 63), 36 atoms in the conventional cell
Cell: a = 9.195 Å, b = 8.331 Å, c = 7.452 Å
Rb ×8 at 0.2514 0.2488 0.2500
Al ×4 at 0.5000 0.5000 0.5000
O ×4 at 0.5000 0.9951 0.2500
F ×8 at 0.1938 0.0000 0.5000
F ×8 at 0.5000 0.7144 0.4985
F ×4 at 0.5000 0.4985 0.2500
Volume 142.7 Å³ per formula unit, formation energy -2498 kJ/mol

---

### K4Fe
Space group P2_1/c (No. 14), 20 atoms in the conventional cell
Cell: a = 8.564 Å, b = 14.965 Å, c = 12.060 Å, β = 134.72 °
K ×4 at 0.3813 0.6178 0.8068
K ×4 at 0.6219 0.6183 0.4273
K ×4 at 0.0017 0.8709 0.7966
K ×4 at 0.0024 0.8709 0.4291
Fe ×4 at 0.5020 0.7501 0.6168
Volume 274.6 Å³ per formula unit, formation energy 276 kJ/mol

---

### Er2Co12Ni5
Space group P6_3/mmc (No. 194), 38 atoms in the conventional cell
Cell: a = 8.260 Å, c = 8.008 Å
Er ×2 at 0.0000 0.0000 0.7500
Er ×2 at 0.3333 0.6667 0.2500
Co ×12 at 0.3270 0.3745 0.7500
Co ×12 at 0.1641 0.8359 0.0233
Ni ×4 at 0.3333 0.6667 0.9003
Ni ×6 at 0.5000 0.5000 0.0000
Volume 236.6 Å³ per formula unit, formation energy -179 kJ/mol

---

### Tl5Cu2CeN12O24
Space group P1 (No. 1), 88 atoms in the conventional cell
Cell: a = 10.605 Å, b = 10.797 Å, c = 11.716 Å, α = 91.80 °, β = 90.80 °, γ = 90.90 °
Ce: neighbours 8 O at 2.39–2.58 Å
Tl: neighbours 4 to 8 O at 2.63–3.13 Å
Cu: neighbours 4 N at 2.00–2.06 Å
N: neighbours 2 O at 1.22–1.28 Å, 0 to 1 Cu at 2.00–2.06 Å
O: neighbours 1 N at 1.22–1.28 Å, 0 to 3 Tl at 2.63–3.13 Å, 0 to 1 Ce at 2.39–2.58 Å
Volume 670.3 Å³ per formula unit, formation energy -1961 kJ/mol

---

### SrZn5
Space group P6/mmm (No. 191), 6 atoms in the conventional cell
Cell: a = 5.514 Å, c = 4.253 Å
Sr ×1 at 0.0000 0.0000 0.0000
Zn ×2 at 0.6667 0.3333 0.0000
Zn ×3 at 0.5000 0.0000 0.5000
Volume 112.0 Å³ per formula unit, formation energy -116 kJ/mol
Same arrangement of atoms: CaZn5, PrZn5, SmZn5

---

### TiO2
Space group C2/m (No. 12), 18 atoms in the conventional cell
Cell: a = 14.133 Å, b = 2.953 Å, c = 4.663 Å, β = 91.63 °
Ti ×4 at 0.1586 0.5000 0.5163
Ti ×2 at 0.5000 0.5000 0.0000
O ×4 at 0.0631 0.5000 0.8131
O ×4 at 0.2250 0.0000 0.7040
O ×4 at 0.4016 0.5000 0.6933
Volume 32.4 Å³ per formula unit, formation energy -936 kJ/mol

---

### SrNdEuSbO6
Space group F-43m (No. 216), 40 atoms in the conventional cell
Cell: a = 8.417 Å
Sr ×4 at 0.2500 0.2500 0.2500
Nd ×4 at 0.0000 0.0000 0.5000
Eu ×4 at 0.7500 0.2500 0.2500
Sb ×4 at 0.0000 0.5000 0.5000
O ×24 at 0.7673 0.0000 0.0000
Volume 149.1 Å³ per formula unit, formation energy -2769 kJ/mol
Same arrangement of atoms: NaSrCoBiO6, BaSrZnWO6, BaCaGaBiO6, KHfSnSbO6

---

### LiMg6Al
Space group Amm2 (No. 38), 16 atoms in the conventional cell
Cell: a = 5.022 Å, b = 6.247 Å, c = 10.782 Å
Li ×2 at 0.5000 0.5000 0.1692
Mg ×4 at 0.0000 0.2529 0.0859
Mg ×2 at 0.0000 0.5000 0.8332
Mg ×4 at 0.5000 0.2456 0.9141
Mg ×2 at 0.5000 0.5000 0.6653
Al ×2 at 0.0000 0.5000 0.3325
Volume 169.1 Å³ per formula unit, formation energy -8 kJ/mol